Relaxed crystal structures (computed, ±0.05 eV/atom)

### TlBO2
Space group P4_1 (No. 76), 32 atoms in the conventional cell
Cell: a = 7.331 Å, c = 9.324 Å
Tl ×4 at 0.2414 0.4781 0.9072; neighbours 3 O at 2.40–2.63 Å
Tl ×4 at 0.2382 0.2334 0.4972; neighbours 5 O at 2.45–3.05 Å
B ×4 at 0.0439 0.0968 0.0183; neighbours 4 O at 1.45–1.49 Å
B ×4 at 0.3642 0.0437 0.9209; neighbours 3 O at 1.35–1.39 Å
O ×4 at 0.7074 0.9968 0.2876; neighbours 2 B at 1.38–1.49 Å, 1 Tl at 2.56 Å
O ×4 at 0.0158 0.9560 0.3760; neighbours 2 B at 1.45 Å, 2 Tl at 2.45–2.84 Å
O ×4 at 0.7557 0.9234 0.5335; neighbours 2 B at 1.39–1.48 Å, 2 Tl at 2.63–3.05 Å
O ×4 at 0.4553 0.9416 0.4449; neighbours 1 B at 1.35 Å, 3 Tl at 2.40–2.79 Å
Volume 62.6 Å³ per formula unit, formation energy -1.990 eV/atom

### H4BGe3NO8
Space group P-1 (No. 2), 34 atoms in the conventional cell
Cell: a = 7.048 Å, b = 7.357 Å, c = 7.629 Å, α = 101.73 °, β = 103.49 °, γ = 105.39 °
Ge ×2 at 0.2257 0.2150 0.2995; neighbours 4 O at 1.72–1.75 Å
Ge ×2 at 0.7534 0.1555 0.2354; neighbours 4 O at 1.72–1.76 Å
Ge ×2 at 0.6607 0.3333 0.6038; neighbours 4 O at 1.73–1.75 Å
B ×2 at 0.6567 0.1017 0.8562; neighbours 4 O at 1.45–1.48 Å
H ×2 at 0.0399 0.2646 0.7904; neighbours 1 N at 1.03 Å
H ×2 at 0.2274 0.4831 0.8910; neighbours 1 N at 1.03 Å
H ×2 at 0.2667 0.2748 0.9263; neighbours 1 N at 1.02 Å
H ×2 at 0.2512 0.3129 0.7180; neighbours 1 N at 1.03 Å
N ×2 at 0.1972 0.3353 0.8316; neighbours 4 H at 1.02 Å
O ×2 at 0.7502 0.1802 0.7205; neighbours 1 B at 1.48 Å, 1 Ge at 1.73 Å
O ×2 at 0.2910 0.0768 0.1275; neighbours 1 B at 1.48 Å, 1 Ge at 1.72 Å
O ×2 at 0.5655 0.9400 0.2106; neighbours 1 B at 1.45 Å, 1 Ge at 1.72 Å
O ×2 at 0.3921 0.2776 0.5283; neighbours 2 Ge at 1.75 Å
O ×2 at 0.7604 0.5671 0.7642; neighbours 2 Ge at 1.75 Å
O ×2 at 0.7439 0.2477 0.0427; neighbours 1 B at 1.48 Å, 1 Ge at 1.74 Å
O ×2 at 0.7553 0.3498 0.4143; neighbours 2 Ge at 1.74–1.76 Å
O ×2 at 0.9826 0.1046 0.3144; neighbours 2 Ge at 1.73–1.75 Å
Volume 177.9 Å³ per formula unit, formation energy -1.637 eV/atom

### MgNi2Fe2O6
Space group R3 (No. 146), 33 atoms in the conventional cell
Cell: a = 5.058 Å, c = 14.545 Å
Mg ×3 at 0.6667 0.3333 0.0337; neighbours 6 O at 1.99–2.26 Å
Fe ×3 at 0.0000 0.0000 0.1693; neighbours 6 O at 1.96–2.12 Å
Fe ×3 at 0.6667 0.3333 0.3140; neighbours 6 O at 1.93–2.21 Å
Ni ×3 at 0.3333 0.6667 0.0096; neighbours 6 O at 2.02–2.04 Å
Ni ×3 at 0.3333 0.6667 0.1786; neighbours 6 O at 2.03–2.13 Å
O ×9 at 0.0218 0.7019 0.0878; neighbours 2 Fe at 1.96–2.21 Å, 1 Mg at 1.99 Å, 2 Ni at 2.02–2.13 Å
O ×9 at 0.3176 0.9840 0.2604; neighbours 2 Fe at 1.93–2.12 Å, 2 Ni at 2.03 Å, 1 Mg at 2.26 Å
Volume 107.4 Å³ per formula unit, formation energy -1.739 eV/atom
Same arrangement of atoms: MgZn2Fe2O6, MgCo2Al2O6

### SiO2
Space group P3_121 (No. 152), 9 atoms in the conventional cell
Cell: a = 4.885 Å, c = 5.384 Å
Si ×3 at 0.5330 0.5330 0.5000; neighbours 4 O at 1.61 Å
O ×6 at 0.2725 0.4124 0.2818; neighbours 2 Si at 1.61 Å
Volume 37.1 Å³ per formula unit, formation energy -3.185 eV/atom